# Relaxed crystal structures (computed, machine-learned potential, ±0.03 eV per atom)

Bi4Te3
Space group R-3m (No. 166), 21 atoms in the conventional cell
Cell: a = 4.440 Å, c = 41.624 Å
Bi ×6 at 0.3333 0.6667 0.9524
Bi ×6 at 0.3333 0.6667 0.8133
Te ×3 at 0.3333 0.6667 0.6667
Te ×6 at 0.6667 0.3333 0.9112
Volume 236.9 Å³ per formula unit, formation energy −0.99 eV per formula unit

Bi8Te9
Space group R-3m (No. 166), 51 atoms in the conventional cell
Cell: a = 4.405 Å, c = 102.125 Å
Bi ×6 at 0.0000 0.0000 0.8251
Bi ×6 at 0.3333 0.6667 0.7842
Bi ×6 at 0.6667 0.3333 0.9804
Bi ×6 at 0.6667 0.3333 0.9218
Te ×6 at 0.0000 0.0000 0.7031
Te ×6 at 0.6667 0.3333 0.8655
Te ×6 at 0.0000 0.0000 0.9385
Te ×6 at 0.0000 0.0000 0.7649
Te ×3 at 0.3333 0.6667 0.6667
Volume 572.1 Å³ per formula unit, formation energy −2.74 eV per formula unit

* * *

# Relaxed crystal structures (±4 kJ/mol per atom)

ThBiTe
Space group P4/nmm (No. 129), 6 atoms in the conventional cell, origin choice 2
Cell: a = 4.473 Å, c = 9.109 Å
Th ×2 at 0.2500 0.2500 0.7262; neighbours 5 Te at 3.26–3.28 Å, 4 Bi at 3.35 Å, 4 Th at 4.47 Å
Bi ×2 at 0.2500 0.7500 0.0000; neighbours 4 Bi at 3.16 Å, 4 Th at 3.35 Å
Te ×2 at 0.2500 0.2500 0.3686; neighbours 5 Th at 3.26–3.28 Å
Volume 91.1 Å³ per formula unit, formation energy -319 kJ/mol
Same arrangement of atoms: PrSbTe, USnTe

---

Th2BiTe
Space group Fm-3m (No. 225), 16 atoms in the conventional cell
Cell: a = 7.702 Å
Th ×8 at 0.7500 0.2500 0.2500; neighbours 4 Te at 3.34 Å, 4 Bi at 3.34 Å, 6 Th at 3.85 Å
Bi ×4 at 0.0000 0.5000 0.5000; neighbours 8 Th at 3.34 Å
Te ×4 at 0.0000 0.0000 0.5000; neighbours 8 Th at 3.34 Å
Volume 114.2 Å³ per formula unit, formation energy -415 kJ/mol
Same arrangement of atoms: Yb2AuGe, Tm2OsGa, Gd2HgIn, Rb2AuHg

---

Tl9BiTe6
Space group I4/m (No. 87), 32 atoms in the conventional cell
Cell: a = 8.778 Å, c = 12.927 Å
Tl ×16 at 0.6533 0.1414 0.8401; neighbours 4 Te at 3.16–3.51 Å, 3 Tl at 3.46–3.48 Å
Tl ×2 at 0.0000 0.0000 0.0000; neighbours 6 Te at 3.31–3.40 Å
Bi ×2 at 0.5000 0.5000 0.0000; neighbours 6 Te at 3.15–3.19 Å
Te ×4 at 0.0000 0.0000 0.7437; neighbours 1 Bi at 3.15 Å, 5 Tl at 3.31–3.51 Å
Te ×8 at 0.1522 0.3305 0.5000; neighbours 7 Tl at 3.16–3.42 Å, 1 Bi at 3.19 Å
Volume 498.0 Å³ per formula unit, formation energy -419 kJ/mol

---

TlBiTe2
Space group P4/mmm (No. 123), 4 atoms in the conventional cell
Cell: a = 4.510 Å, c = 6.352 Å
Tl ×1 at 0.0000 0.0000 0.0000; neighbours 6 Te at 3.18 Å
Bi ×1 at 0.5000 0.5000 0.5000; neighbours 6 Te at 3.18 Å
Te ×1 at 0.0000 0.0000 0.5000; neighbours 2 Tl at 3.18 Å, 4 Bi at 3.19 Å
Te ×1 at 0.5000 0.5000 0.0000; neighbours 2 Bi at 3.18 Å, 4 Tl at 3.19 Å
Volume 129.2 Å³ per formula unit, formation energy -68 kJ/mol
Same arrangement of atoms: SrCdO2, U2AsSe, MgCrS2, Eu2PCl